Average K voltages between lowest structures, 0 K (computed, ±0.14 V)

composition without K  step                  K per unit of it  voltage against K metal (V)
Ti3Se4                 Ti3Se4 to KTi12Se16   0 to 0.25         2.43
Ti3Se4                 KTi12Se16 to KTi6Se8  0.25 to 0.5       1.66
V5Se8                  V5Se8 to KV5Se8       0 to 1            2.06
Cr5Te8                 Cr5Te8 to KCr5Te8     0 to 1            2.04
CuTe                   CuTe to K2Cu5Te5      0 to 0.4          2.15
CuTe                   K2Cu5Te5 to KCuTe     0.4 to 1          1.89
Cu3Te2                 Cu3Te2 to KCu3Te2     0 to 1            2.18
FeTe2                  FeTe2 to K7Fe4Te8     0 to 1.75         1.64